# Mixtures of solids and their lowest-energy products at 0 K (calculated)

HfI4 + Ag: no products of lower energy found
UF6 + RuF4: no products of lower energy found
RuBr3 + BaBr2: no products of lower energy found

---

HfI4 + PbI2: no products of lower energy found
Al2S3 + Lu2S3: no products of lower energy found
GeBr4 + TbBr3: no products of lower energy found
4 MoO3 + 4 Cr = Mo + 2 Cr2O3 + 3 MoO2   -10.56 ± 0.4 eV
MnS + Np2S5: no products of lower energy found
BaBr2 + PdBr2: no products of lower energy found
HfTe2 + BeTe: no products of lower energy found
GdCl3 + CoCl2: no products of lower energy found